# Crystal structures (calculated, from a machine-learned potential, ±1.2 kcal/mol per atom)

NiNb2S4
Space group Pnma (No. 62), 28 atoms in the conventional cell
Cell: a = 9.885 Å, b = 3.303 Å, c = 13.306 Å
Nb ×4; neighbours 8 S at 2.53–2.72 Å
Nb ×4; neighbours 6 S at 2.46–2.67 Å
Ni ×4; neighbours 4 S at 2.26–2.31 Å
S ×4; neighbours 1 Ni at 2.31 Å, 3 Nb at 2.47–2.57 Å
S ×4; neighbours 2 Ni at 2.27 Å, 3 Nb at 2.46–2.54 Å
S ×4; neighbours 3 Nb at 2.53–2.56 Å
S ×4; neighbours 1 Ni at 2.26 Å, 5 Nb at 2.49–2.72 Å
Volume 108.6 Å³ per formula unit, formation energy −131 kcal/mol

ScNbNi2Sn2
Space group R3m (No. 160), 18 atoms in the conventional cell
Cell: a = 4.241 Å, c = 20.864 Å
Sc ×3; neighbours 4 Ni at 2.62–2.69 Å, 6 Sn at 3.00 Å, 6 Sc at 4.24 Å
Nb ×3; neighbours 4 Ni at 2.50–2.59 Å, 6 Sn at 2.98–3.02 Å
Ni ×3; neighbours 4 Sn at 2.53–2.62 Å, 3 Nb at 2.59 Å, 1 Sc at 2.69 Å
Ni ×3; neighbours 1 Nb at 2.50 Å, 4 Sn at 2.57–2.69 Å, 3 Sc at 2.62 Å
Sn ×3; neighbours 4 Ni at 2.62–2.69 Å, 3 Sc at 3.01 Å, 3 Nb at 3.02 Å
Sn ×3; neighbours 4 Ni at 2.53–2.57 Å, 3 Nb at 2.98 Å, 3 Sc at 3.00 Å
Volume 108.4 Å³ per formula unit, formation energy −82 kcal/mol
Same arrangement of atoms: ScTiNi2Sn2

NiNb4Se8
Space group P6_3/mmc (No. 194), 26 atoms in the conventional cell
Cell: a = 6.895 Å, c = 12.373 Å
Nb ×2; neighbours 6 Se at 2.60 Å
Nb ×6; neighbours 6 Se at 2.56–2.61 Å
Ni ×2; neighbours 6 Se at 2.49 Å
Se ×4; neighbours 3 Nb at 2.56 Å
Se ×12; neighbours 1 Ni at 2.49 Å, 3 Nb at 2.60–2.61 Å
Volume 254.7 Å³ per formula unit, formation energy −286 kcal/mol
Same arrangement of atoms: FeNb4S8, FeTa4S8, Nb4VS8, TiNb4S8

Nb4NiSi
Space group P4/mcc (No. 124), 12 atoms in the conventional cell
Cell: a = 6.195 Å, c = 4.953 Å
Nb ×8; neighbours 2 Ni at 2.62 Å, 2 Si at 2.66 Å, 11 Nb at 2.79–3.33 Å
Si ×2; neighbours 2 Si at 2.48 Å, 8 Nb at 2.66 Å
Ni ×2; neighbours 2 Ni at 2.48 Å, 8 Nb at 2.62 Å
Volume 95.0 Å³ per formula unit, formation energy −53 kcal/mol
Same arrangement of atoms: Nb4CoP, Nb4FeSi, Ta4NiP, Ta4CoP

Nb4Ni4Si7
Space group P-1 (No. 2), 30 atoms in the conventional cell
Cell: a = 4.352 Å, b = 9.273 Å, c = 11.035 Å, α = 95.10 °, β = 101.04 °, γ = 98.72 °
Nb ×2; neighbours 7 Si at 2.52–3.27 Å, 2 Ni at 2.77–2.95 Å, 3 Nb at 2.95–3.26 Å
Nb ×2; neighbours 7 Si at 2.58–2.96 Å, 4 Ni at 2.60–3.07 Å, 4 Nb at 2.85–3.84 Å
Nb ×2; neighbours 3 Ni at 2.57–3.23 Å, 7 Si at 2.59–2.74 Å, 4 Nb at 2.85–3.84 Å
Nb ×2; neighbours 7 Si at 2.58–3.16 Å, 4 Ni at 2.60–2.87 Å, 3 Nb at 2.94–3.84 Å
Si ×2; neighbours 3 Ni at 2.33–2.43 Å, 5 Nb at 2.66–3.02 Å
Si ×2; neighbours 1 Ni at 2.61 Å, 6 Nb at 2.65–2.96 Å
Si ×2; neighbours 6 Ni at 2.28–2.64 Å, 2 Si at 2.55–2.61 Å, 2 Nb at 2.59–3.16 Å
Si ×2; neighbours 6 Ni at 2.24–2.51 Å, 1 Si at 2.55 Å, 2 Nb at 2.74–3.27 Å
Si ×2; neighbours 2 Ni at 2.34–2.36 Å, 4 Nb at 2.64–2.70 Å
Si ×2; neighbours 2 Ni at 2.31–2.47 Å, 4 Nb at 2.59–2.70 Å
Si ×2; neighbours 5 Nb at 2.52–2.59 Å
Ni ×2; neighbours 5 Si at 2.24–2.64 Å, 3 Ni at 2.52–2.62 Å, 3 Nb at 2.57–2.67 Å
Ni ×2; neighbours 6 Si at 2.34–2.53 Å, 3 Ni at 2.56–2.62 Å, 3 Nb at 2.82–3.23 Å
Ni ×2; neighbours 4 Si at 2.25–2.43 Å, 3 Ni at 2.57–3.10 Å, 4 Nb at 2.60–2.95 Å
Ni ×2; neighbours 5 Si at 2.28–2.44 Å, 3 Ni at 2.52–2.78 Å, 3 Nb at 2.73–3.07 Å
Volume 214.4 Å³ per formula unit, formation energy −118 kcal/mol

Nb2Ni3Si
Space group P6_3/mmc (No. 194), 12 atoms in the conventional cell
Cell: a = 4.834 Å, c = 7.659 Å
Nb ×4; neighbours 9 Ni at 2.74–2.83 Å, 3 Si at 2.83 Å, 4 Nb at 2.93 Å
Si ×2; neighbours 6 Ni at 2.38 Å, 6 Nb at 2.83 Å
Ni ×6; neighbours 2 Si at 2.38 Å, 4 Ni at 2.38–2.45 Å, 6 Nb at 2.74–2.83 Å
Volume 77.5 Å³ per formula unit, formation energy −66 kcal/mol
Same arrangement of atoms: Ti2Co3Si, Lu2CoAl3, Zr2Fe3Ge, Er2Mn3Ga